Isostructural Z2Sb, Z = La, Ce, Pr, Nd and Sm, I4/mmm (No. 139) (calculated, machine-learned potential, ±1.2 kcal/mol per atom)

compound: La2Sb, Ce2Sb, Pr2Sb, Nd2Sb, Sm2Sb
a (Å): 4.610, 4.508, 4.494, 4.475, 4.467
c (Å): 18.071, 17.779, 17.662, 17.519, 17.237
volume per formula unit (Å³): 96.0, 90.3, 89.2, 87.7, 86.0
shortest distance from Z (Å): 3.26, 3.19, 3.18, 3.16, 3.16
formation energy from the elements (kcal/mol): -73, -72, -73, -73, -72

---

Isostructural R2Sn, R = Ca, Sr and Ba, Pnma (No. 62) (±0.05 eV per atom)

compound  a (Å)  b (Å)  c (Å)   volume per formula unit (Å³)  R–Sn distance (Å)  formation energy (eV per formula unit)
Ca2Sn     7.944  5.011  9.524   94.8                          3.13               -2.13
Sr2Sn     8.361  5.325  10.038  111.7                         3.30               -2.15
Ba2Sn     8.575  5.627  10.564  127.4                         3.45               -2.19

---

Isostructural Ba2YLO6, L = Ta, W, Re and Ir, Fm-3m (No. 225) (±0.03 eV/atom)

| compound | a (Å) | formation energy from the elements (eV/atom) |
| --- | --- | --- |
| Ba2YTaO6 | 8.419 | -3.549 |
| Ba2YWO6 | 8.365 | -3.163 |
| Ba2YReO6 | 8.350 | -2.954 |
| Ba2YIrO6 | 8.319 | -2.661 |